Lowest-energy products of mixtures of solids, 0 K (computed, from a machine-learned potential)

3 CsF + YF3 = Cs3YF6   -0.18 ± 0.07 eV
ZrSe2 + Mn = MnSe + ZrSe   -0.55 ± 0.15 eV
AgCl + 2 RbCl = Rb2AgCl3   -0.06 ± 0.04 eV

* * *

Solid-state reactions, energies at 0 K

6 CsF + Al2Se3 ⟶ 3 Cs2Se + 2 AlF3   -74 ± 12 kcal/mol
3 SrS + 2 GdCl3 ⟶ 3 SrCl2 + Gd2S3   -47 ± 7 kcal/mol
2 Na3N + 3 CdO ⟶ 3 Na2O + Cd3N2   -96 ± 11 kcal/mol